# Isostructural ZLa2S4, Z = Ca, Sr and Ba, I-42d (No. 122) (calculated, from a machine-learned potential, ±0.7 kcal/mol per atom)

| compound | a (Å) | c (Å) | volume per formula unit (Å³) | Z–S distance (Å) | formation energy from the elements (kcal/mol) |
| --- | --- | --- | --- | --- | --- |
| CaLa2S4 | 8.606 | 8.684 | 160.8 | 2.87 | -400 |
| SrLa2S4 | 8.734 | 8.719 | 166.3 | 2.97 | -405 |
| BaLa2S4 | 8.881 | 8.844 | 174.4 | 3.07 | -402 |

# Isostructural La3L, L = Ti, Zr and Hf, P6_3/mmc (No. 194) (±0.05 eV/atom)

- La3Ti: a 7.185 Å, c 5.668 Å, formation energy from the elements 0.245 eV/atom
- La3Zr: a 7.253 Å, c 5.793 Å, formation energy from the elements 0.176 eV/atom
- La3Hf: a 7.255 Å, c 5.758 Å, formation energy from the elements 0.209 eV/atom

# Isostructural ALa3Mn4O12, A = Ca, Sr and Ba, R-3c (No. 167) (±0.03 eV per atom)

compound     a (Å)   c (Å)   energy of formation (eV per formula unit)
CaLa3Mn4O12  10.961  13.193  -57.93
SrLa3Mn4O12  10.987  13.261  -58.16
BaLa3Mn4O12  11.027  13.378  -57.81